## Relaxed crystal structure (computed, machine-learned potential, ±0.7 kcal/mol per atom)

### EuNbNO2
Space group P4mm (No. 99), 5 atoms in the conventional cell
Cell: a = 3.952 Å, c = 4.311 Å
Eu ×1 at 0.5000 0.5000 0.9388; neighbours 8 O at 2.62–3.25 Å, 4 N at 2.82 Å
Nb ×1 at 0.0000 0.0000 0.4528; neighbours 2 N at 1.81–2.50 Å, 4 O at 2.01 Å
N ×1 at 0.0000 0.0000 0.0319; neighbours 2 Nb at 1.81–2.50 Å, 4 Eu at 2.82 Å
O ×2 at 0.0000 0.5000 0.5383; neighbours 2 Nb at 2.01 Å, 4 Eu at 2.62–3.25 Å
Volume 67.3 Å³ per formula unit, formation energy -287 kcal/mol
Same arrangement of atoms: BaNbNO2, EuTaNO2, BaTaNO2

* * *

## Relaxed crystal structures (±5 kJ/mol per atom)

Na3BiO3
Space group I-43m (No. 217), 56 atoms in the conventional cell
Cell: a = 9.578 Å
Na ×24 at 0.9016 0.6228 0.6228
Bi ×8 at 0.1424 0.8576 0.1424
O ×24 at 0.3711 0.6289 0.8558
Volume 109.8 Å³ per formula unit, formation energy -1070 kJ/mol
Same arrangement of atoms: Li3BiO3, K3BiO3, Li3SbO3, Na3SbO3

RuSbTe
Space group P2_1/c (No. 14), 12 atoms in the conventional cell
Cell: a = 6.586 Å, b = 6.513 Å, c = 6.642 Å, β = 114.17 °
Sb ×4 at 0.8590 0.6406 0.1177
Te ×4 at 0.6544 0.3653 0.3171
Ru ×4 at 0.7231 0.9994 0.2050
Volume 65.0 Å³ per formula unit, formation energy -114 kJ/mol

CdInS2
Space group P-3m1 (No. 164), 4 atoms in the conventional cell
Cell: a = 3.784 Å, c = 6.734 Å
Cd ×1 at 0.0000 0.0000 0.0000
In ×1 at 0.0000 0.0000 0.5000
S ×2 at 0.6667 0.3333 0.7568
Volume 83.5 Å³ per formula unit, formation energy -201 kJ/mol
Same arrangement of atoms: LiVS2, CrTiS2, LiTiSe2, CaTiS2

Ag2Se
Space group Cmce (No. 64), 12 atoms in the conventional cell
Cell: a = 4.790 Å, b = 7.391 Å, c = 6.782 Å
Ag ×8 at 0.5000 0.1588 0.3714
Se ×4 at 0.5000 0.5000 0.5000
Volume 60.0 Å³ per formula unit, formation energy -28 kJ/mol

MgFe2N2
Space group Cm (No. 8), 10 atoms in the conventional cell
Cell: a = 10.307 Å, b = 2.971 Å, c = 3.718 Å, β = 104.15 °
Mg ×2 at 0.5081 0.5000 0.9858
Fe ×2 at 0.8018 0.5000 0.3361
Fe ×2 at 0.7200 0.0000 0.7473
N ×2 at 0.6088 0.5000 0.5445
N ×2 at 0.8613 0.5000 0.8863
Volume 55.2 Å³ per formula unit, formation energy -41 kJ/mol

RuAsS
Space group P2_1/c (No. 14), 12 atoms in the conventional cell
Cell: a = 5.878 Å, b = 5.877 Å, c = 5.926 Å, β = 111.23 °
As ×4 at 0.6505 0.8735 0.3725
Ru ×4 at 0.7835 0.4950 0.2971
S ×4 at 0.8417 0.1258 0.1869
Volume 47.7 Å³ per formula unit, formation energy -170 kJ/mol

BaCaMg6O8
Space group P1 (No. 1), 16 atoms in the conventional cell
Cell: a = 4.255 Å, b = 4.255 Å, c = 11.116 Å, α = 90.43 °, β = 90.67 °, γ = 90.00 °
Ba ×1 at 0.9881 0.9923 0.4641
Ca ×1 at 0.0029 0.0018 0.9743
Mg ×1 at 0.5033 0.5022 0.9817
Mg ×1 at 0.4918 0.4947 0.5996
Mg ×1 at 0.9966 0.4977 0.7645
Mg ×1 at 0.0094 0.5054 0.1754
Mg ×1 at 0.4965 0.9978 0.7645
Mg ×1 at 0.5083 0.0061 0.1754
O ×1 at 0.9970 0.9980 0.7783
O ×1 at 0.0099 0.0064 0.2059
O ×1 at 0.4972 0.4982 0.7828
O ×1 at 0.5098 0.5063 0.1865
O ×1 at 0.0037 0.5023 0.9940
O ×1 at 0.9911 0.4940 0.5796
O ×1 at 0.5035 0.0024 0.9939
O ×1 at 0.4907 0.9943 0.5796
Volume 201.3 Å³ per formula unit, formation energy -4414 kJ/mol

RbGdTe4
Space group P4/nbm (No. 125), 12 atoms in the conventional cell, origin choice 2
Cell: a = 6.823 Å, c = 8.924 Å
Rb ×2 at 0.2500 0.2500 0.0000
Gd ×2 at 0.2500 0.2500 0.5000
Te ×8 at 0.1059 0.6059 0.2958
Volume 207.7 Å³ per formula unit, formation energy -641 kJ/mol
Same arrangement of atoms: KGdTe4, RbPrTe4, KPrTe4, KNdTe4